Crystal structures (calculated, from a machine-learned potential, ±0.03 eV per atom)

### Li2FeOF3
Space group P4_1 (No. 76), 28 atoms in the conventional cell
Cell: a = 5.830 Å, c = 8.347 Å
Li ×4 at 0.7409 0.7549 0.3746; neighbours 3 F at 1.88–1.95 Å, 1 O at 1.93 Å
Li ×4 at 0.7629 0.9964 0.7440; neighbours 5 F at 1.95–2.07 Å, 1 O at 2.06 Å
Fe ×4 at 0.7506 0.4801 0.7682; neighbours 2 O at 1.84–1.87 Å, 4 F at 1.96–2.15 Å
O ×4 at 0.5246 0.2578 0.7365; neighbours 2 Fe at 1.84–1.87 Å, 2 Li at 1.93–2.06 Å
F ×4 at 0.5157 0.7496 0.7608; neighbours 2 Li at 1.95–2.04 Å, 2 Fe at 2.08–2.15 Å
F ×4 at 0.7500 0.9932 0.9923; neighbours 3 Li at 1.90–2.07 Å, 1 Fe at 1.96 Å
F ×4 at 0.7395 0.0236 0.4986; neighbours 3 Li at 1.88–2.06 Å, 1 Fe at 2.01 Å
Volume 70.9 Å³ per formula unit, formation energy -18.68 eV per formula unit
Same arrangement of atoms: Li2CoOF3, Li2MnOF3, Li2VOF3

### LiFe6O4F8
Space group P1 (No. 1), 19 atoms in the conventional cell
Cell: a = 5.652 Å, b = 5.690 Å, c = 7.695 Å, α = 68.43 °, β = 68.66 °, γ = 69.87 °
Li ×1 at 0.6685 0.1603 0.8387; neighbours 2 O at 1.87–1.90 Å, 4 F at 1.99–2.14 Å
Fe ×1 at 0.3344 0.3708 0.1550; neighbours 3 O at 1.88–1.99 Å, 3 F at 2.00–2.23 Å
Fe ×1 at 0.6910 0.6525 0.3253; neighbours 1 O at 1.93 Å, 5 F at 2.03–2.17 Å
Fe ×1 at 0.3321 0.3190 0.6488; neighbours 1 O at 1.96 Å, 5 F at 1.99–2.19 Å
Fe ×1 at 0.6457 0.6739 0.8372; neighbours 3 O at 1.88–1.95 Å, 3 F at 2.09–2.14 Å
Fe ×1 at 0.9810 0.0257 0.4880; neighbours 2 O at 1.86–1.90 Å, 4 F at 1.97–2.10 Å
Fe ×1 at 0.0143 0.0185 0.0131; neighbours 2 O at 1.93–1.97 Å, 4 F at 2.07–2.26 Å
O ×1 at 0.6388 0.0233 0.6587; neighbours 1 Li at 1.90 Å, 3 Fe at 1.90–1.96 Å
O ×1 at 0.9870 0.3545 0.3156; neighbours 3 Fe at 1.86–1.93 Å
O ×1 at 0.2971 0.7133 0.9909; neighbours 3 Fe at 1.88–1.93 Å
O ×1 at 0.7066 0.3164 0.9998; neighbours 1 Li at 1.87 Å, 3 Fe at 1.94–1.99 Å
F ×1 at 0.3775 0.9618 0.3431; neighbours 3 Fe at 2.03–2.23 Å
F ×1 at 0.0426 0.6393 0.6635; neighbours 3 Fe at 1.99–2.14 Å
F ×1 at 0.0644 0.1123 0.6914; neighbours 3 Fe at 2.04–2.26 Å, 1 Li at 2.08 Å
F ×1 at 0.7496 0.8041 0.0150; neighbours 1 Li at 1.99 Å, 3 Fe at 2.10–2.23 Å
F ×1 at 0.4262 0.4469 0.3528; neighbours 3 Fe at 2.00–2.11 Å
F ×1 at 0.2833 0.2329 0.9592; neighbours 1 Li at 1.99 Å, 3 Fe at 2.08–2.18 Å
F ×1 at 0.5892 0.5392 0.6407; neighbours 3 Fe at 2.09–2.19 Å, 1 Li at 2.14 Å
F ×1 at 0.9206 0.8851 0.3133; neighbours 3 Fe at 1.97–2.11 Å
Volume 207.9 Å³ per formula unit, formation energy -41.86 eV per formula unit

### LiFe8O12F4
Space group C2/m (No. 12), 50 atoms in the conventional cell
Cell: a = 14.074 Å, b = 5.876 Å, c = 6.192 Å, β = 91.91 °
Li ×2 at 0.0000 0.5000 0.5000; neighbours 6 O at 1.87–2.14 Å
Fe ×8 at 0.3737 0.2468 0.7555; neighbours 4 O at 1.82–1.88 Å, 2 F at 2.09 Å
Fe ×4 at 0.3416 0.0000 0.2440; neighbours 5 O at 1.89–1.99 Å
Fe ×4 at 0.8785 0.0000 0.2574; neighbours 4 O at 1.95 Å, 2 F at 2.03–2.05 Å
O ×4 at 0.9517 0.5000 0.7778; neighbours 2 Fe at 1.82 Å, 1 Li at 1.87 Å
O ×8 at 0.8858 0.7378 0.4538; neighbours 3 Fe at 1.88–1.99 Å, 1 Li at 2.14 Å
O ×8 at 0.3632 0.2508 0.0506; neighbours 3 Fe at 1.84–1.95 Å
O ×4 at 0.2920 0.5000 0.7288; neighbours 3 Fe at 1.88 Å
F ×4 at 0.9782 0.0000 0.7699; neighbours 3 Fe at 2.03–2.09 Å
F ×4 at 0.2668 0.0000 0.7267; neighbours 3 Fe at 2.05–2.09 Å
Volume 255.9 Å³ per formula unit, formation energy -43.24 eV per formula unit

### Li3FeOF3
Space group Pc (No. 7), 32 atoms in the conventional cell
Cell: a = 5.013 Å, b = 5.926 Å, c = 9.697 Å, β = 101.63 °
Li ×2 at 0.7774 0.1246 0.9950; neighbours 2 O at 2.00–2.03 Å, 4 F at 2.02–2.29 Å
Li ×2 at 0.7499 0.6287 0.9957; neighbours 5 F at 2.01–2.17 Å, 1 O at 2.01 Å
Li ×2 at 0.4958 0.3832 0.7492; neighbours 6 F at 1.99–2.07 Å
Li ×2 at 0.2192 0.8715 0.0018; neighbours 2 O at 1.98–2.03 Å, 4 F at 2.05–2.24 Å
Li ×2 at 0.2515 0.3708 0.0065; neighbours 5 F at 2.00–2.07 Å, 1 O at 2.07 Å
Li ×2 at 0.0010 0.6337 0.7506; neighbours 4 F at 2.02–2.11 Å, 2 O at 2.06 Å
Fe ×2 at 0.5050 0.8686 0.7514; neighbours 2 O at 1.92–1.96 Å, 4 F at 2.16–2.23 Å
Fe ×2 at 0.0002 0.1014 0.7473; neighbours 2 O at 1.94–2.05 Å, 4 F at 2.12–2.19 Å
O ×2 at 0.1406 0.1194 0.1320; neighbours 2 Fe at 1.94 Å, 4 Li at 2.03–2.07 Å
O ×2 at 0.8588 0.8708 0.8731; neighbours 2 Fe at 1.92–2.05 Å, 4 Li at 1.98–2.06 Å
F ×2 at 0.6068 0.8502 0.1194; neighbours 4 Li at 2.01–2.29 Å, 2 Fe at 2.13–2.22 Å
F ×2 at 0.6301 0.3909 0.1213; neighbours 5 Li at 2.00–2.21 Å, 1 Fe at 2.16 Å
F ×2 at 0.3710 0.6042 0.8774; neighbours 5 Li at 1.99–2.22 Å, 1 Fe at 2.17 Å
F ×2 at 0.3890 0.1447 0.8842; neighbours 4 Li at 2.00–2.24 Å, 2 Fe at 2.14–2.23 Å
F ×2 at 0.1251 0.6178 0.1270; neighbours 5 Li at 1.99–2.08 Å, 1 Fe at 2.19 Å
F ×2 at 0.8786 0.3661 0.8681; neighbours 5 Li at 2.02–2.17 Å, 1 Fe at 2.12 Å
Volume 70.5 Å³ per formula unit, formation energy -21.04 eV per formula unit

### Li8FeO4F2
Space group Cmc2_1 (No. 36), 60 atoms in the conventional cell
Cell: a = 9.402 Å, b = 5.675 Å, c = 10.670 Å
Li ×4 at 0.5000 0.3205 0.7218; neighbours 4 O at 1.86–2.01 Å
Li ×4 at 0.5000 0.4481 0.3792; neighbours 3 O at 1.88–1.92 Å
Li ×8 at 0.3326 0.4981 0.0971; neighbours 2 O at 1.86–1.98 Å, 2 F at 1.91–1.93 Å
Li ×8 at 0.3515 0.8435 0.7372; neighbours 3 O at 1.95–2.00 Å, 1 F at 1.97 Å
Li ×8 at 0.3126 0.8068 0.3609; neighbours 3 O at 1.92–2.04 Å, 1 F at 2.07 Å
Fe ×4 at 0.5000 0.0539 0.4868; neighbours 2 O at 1.83–1.88 Å, 2 F at 2.13 Å
O ×4 at 0.5000 0.3548 0.5482; neighbours 1 Fe at 1.83 Å, 4 Li at 1.86–1.88 Å
O ×8 at 0.3299 0.4975 0.2824; neighbours 7 Li at 1.92–2.01 Å
O ×4 at 0.5000 0.9684 0.3162; neighbours 1 Fe at 1.88 Å, 5 Li at 1.92–2.04 Å
F ×8 at 0.3362 0.8275 0.5534; neighbours 4 Li at 1.91–2.07 Å, 1 Fe at 2.13 Å
Volume 142.3 Å³ per formula unit, formation energy -32.95 eV per formula unit

### Li7FeO5F
Space group P1 (No. 1), 14 atoms in the conventional cell
Cell: a = 5.329 Å, b = 5.382 Å, c = 5.620 Å, α = 90.33 °, β = 116.64 °, γ = 117.13 °
Li ×1 at 0.5284 0.1186 0.1761; neighbours 1 F at 1.84 Å, 3 O at 1.84–2.06 Å
Li ×1 at 0.8940 0.7671 0.3894; neighbours 1 F at 1.77 Å, 3 O at 1.85–1.95 Å
Li ×1 at 0.7336 0.4821 0.6837; neighbours 3 O at 1.88–2.10 Å, 1 F at 1.91 Å
Li ×1 at 0.2009 0.4734 0.3222; neighbours 3 O at 1.91–2.10 Å, 1 F at 1.91 Å
Li ×1 at 0.1315 0.2248 0.6583; neighbours 4 O at 1.87–1.97 Å
Li ×1 at 0.4392 0.9324 0.6426; neighbours 4 O at 1.92–2.08 Å
Li ×1 at 0.3039 0.6389 0.9670; neighbours 4 O at 1.94–2.30 Å, 1 F at 2.29 Å
Fe ×1 at 0.9421 0.9516 0.9900; neighbours 5 O at 1.84–1.97 Å
O ×1 at 0.8769 0.0743 0.2530; neighbours 4 Li at 1.84–1.97 Å, 1 Fe at 1.84 Å
O ×1 at 0.8923 0.2319 0.8183; neighbours 1 Fe at 1.85 Å, 4 Li at 1.87–2.06 Å
O ×1 at 0.4981 0.6175 0.7534; neighbours 5 Li at 1.88–2.10 Å, 1 Fe at 1.97 Å
O ×1 at 0.1769 0.8103 0.2469; neighbours 1 Fe at 1.87 Å, 5 Li at 1.91–2.30 Å
O ×1 at 0.1333 0.8977 0.7904; neighbours 1 Fe at 1.92 Å, 6 Li at 1.92–2.10 Å
F ×1 at 0.5284 0.4372 0.2941; neighbours 5 Li at 1.77–2.29 Å
Volume 123.7 Å³ per formula unit, formation energy -29.18 eV per formula unit